## MgQAu2 in Fm-3m (No. 225): Q = La, Nd, Sm and Gd (computed, ±5 kJ/mol per atom)

{"compound": "MgLaAu2", "a (Å)": "7.105", "volume per formula unit (Å³)": "89.7", "Q–Au distance (Å)": "3.08", "energy of formation (kJ/mol)": "-246"}
{"compound": "MgNdAu2", "a (Å)": "6.984", "volume per formula unit (Å³)": "85.2", "Q–Au distance (Å)": "3.02", "energy of formation (kJ/mol)": "-260"}
{"compound": "MgSmAu2", "a (Å)": "6.932", "volume per formula unit (Å³)": "83.3", "Q–Au distance (Å)": "3.00", "energy of formation (kJ/mol)": "-265"}
{"compound": "MgGdAu2", "a (Å)": "6.895", "volume per formula unit (Å³)": "81.9", "Q–Au distance (Å)": "2.99", "energy of formation (kJ/mol)": "-268"}

---

## Relaxed crystal structures (±1.2 kcal/mol per atom)

### Mg149Au
Space group P-6m2 (No. 187), 150 atoms in the conventional cell
Cell: a = 15.866 Å, c = 15.524 Å
Mg ×6 at 0.0657 0.3334 0.5000; neighbours 12 Mg at 3.16–3.26 Å
Mg ×6 at 0.8611 0.3351 0.5000; neighbours 11 Mg at 3.03–3.26 Å, 1 Au at 3.07 Å
Mg ×3 at 0.4675 0.5325 0.5000; neighbours 12 Mg at 3.16–3.19 Å
Mg ×3 at 0.2666 0.5332 0.5000; neighbours 12 Mg at 3.17–3.19 Å
Mg ×3 at 0.8652 0.7303 0.5000; neighbours 12 Mg at 3.15–3.21 Å
Mg ×3 at 0.8663 0.9331 0.5000; neighbours 12 Mg at 3.16–3.21 Å
Mg ×6 at 0.7311 0.4622 0.6611; neighbours 1 Au at 3.06 Å, 11 Mg at 3.07–3.24 Å
Mg ×12 at 0.7326 0.6645 0.6657; neighbours 12 Mg at 3.15–3.20 Å
Mg ×6 at 0.9329 0.8659 0.6661; neighbours 12 Mg at 3.17–3.19 Å
Mg ×6 at 0.7332 0.8666 0.6662; neighbours 12 Mg at 3.16–3.20 Å
Mg ×12 at 0.1337 0.4668 0.6667; neighbours 12 Mg at 3.16–3.18 Å
Mg ×2 at 0.3333 0.6667 0.6668; neighbours 12 Mg at 3.17 Å
Mg ×6 at 0.9348 0.4674 0.6674; neighbours 12 Mg at 3.15–3.19 Å
Mg ×2 at 0.6667 0.3333 0.8315; neighbours 12 Mg at 3.16–3.19 Å
Mg ×12 at 0.4672 0.3330 0.8324; neighbours 12 Mg at 3.15–3.24 Å
Mg ×12 at 0.2669 0.3331 0.8329; neighbours 12 Mg at 3.17–3.19 Å
Mg ×6 at 0.8665 0.7330 0.8328; neighbours 12 Mg at 3.17 Å
Mg ×6 at 0.8667 0.9333 0.8330; neighbours 12 Mg at 3.17 Å
Mg ×6 at 0.2666 0.5331 0.8335; neighbours 12 Mg at 3.17 Å
Mg ×6 at 0.0666 0.5333 0.8335; neighbours 12 Mg at 3.15–3.18 Å
Mg ×3 at 0.7332 0.4663 0.0000; neighbours 12 Mg at 3.17–3.19 Å
Mg ×3 at 0.9330 0.4665 0.0000; neighbours 12 Mg at 3.17–3.18 Å
Mg ×6 at 0.1332 0.4664 0.0000; neighbours 12 Mg at 3.17 Å
Mg ×6 at 0.9331 0.6663 0.0000; neighbours 12 Mg at 3.17–3.18 Å
Mg ×1 at 0.3333 0.6667 0.0000; neighbours 12 Mg at 3.17 Å
Mg ×3 at 0.9332 0.8664 0.0000; neighbours 12 Mg at 3.17 Å
Mg ×3 at 0.7334 0.8667 0.0000; neighbours 12 Mg at 3.17 Å
Au ×1 at 0.6667 0.3333 0.5000; neighbours 12 Mg at 3.06 Å
Volume 3384.2 Å³ per formula unit, formation energy -20 kcal/mol
Same arrangement of atoms: Mg149Mo, Mg149Bi, Mg149Y, Mg149Ho

### Mg3Au
Space group P6_3/mmc (No. 194), 8 atoms in the conventional cell
Cell: a = 4.570 Å, c = 9.469 Å
Mg ×4 at 0.6667 0.3333 0.4083; neighbours 8 Mg at 3.00–3.24 Å, 3 Au at 3.03 Å
Mg ×2 at 0.6667 0.3333 0.7500; neighbours 3 Au at 2.64 Å, 8 Mg at 3.03–3.24 Å
Au ×2 at 0.0000 0.0000 0.2500; neighbours 9 Mg at 2.64–3.03 Å
Volume 85.6 Å³ per formula unit, formation energy -12 kcal/mol

### MgAu3
Space group P6_3/mmc (No. 194), 8 atoms in the conventional cell
Cell: a = 5.705 Å, c = 4.731 Å
Mg ×2 at 0.6667 0.3333 0.2500; neighbours 12 Au at 2.85–2.88 Å
Au ×6 at 0.1677 0.3354 0.2500; neighbours 8 Au at 2.83–2.89 Å, 4 Mg at 2.85–2.88 Å
Volume 66.7 Å³ per formula unit, formation energy -33 kcal/mol
Same arrangement of atoms: Ga3Si, Ac3Lu, MgAl3, Sm3Ho

---

## Crystal structures of Mg3Au (±3 kJ/mol)

a) P6_3/mmc, 78.9 Å³ per formula unit, relative energy 6.1 kJ/mol
   Mg: 3 Au at 2.69 Å, 6 Mg at 3.06 Å
   Mg: 4 Au at 2.75–3.06 Å, 7 Mg at 2.92–3.06 Å
   Au: 11 Mg at 2.69–3.06 Å
b) P6_3cm, 78.6 Å³ per formula unit, relative energy 0.0 kJ/mol
   Mg: 4 Au at 2.79–3.19 Å, 9 Mg at 3.00–3.49 Å
   Mg: 3 Au at 2.69 Å, 9 Mg at 3.03–3.17 Å
   Mg: 3 Au at 2.72 Å, 9 Mg at 3.10–3.49 Å
   Mg: 4 Au at 2.79–3.45 Å, 8 Mg at 3.00–3.17 Å
   Au: 11 Mg at 2.69–3.45 Å
c) P6_3/mmc, 85.6 Å³ per formula unit, relative energy 98.2 kJ/mol
   Mg: 8 Mg at 3.00–3.24 Å, 3 Au at 3.03 Å
   Mg: 3 Au at 2.64 Å, 8 Mg at 3.03–3.24 Å
   Au: 9 Mg at 2.64–3.03 Å